# Crystal structures (computed, ±1.2 kcal/mol per atom)

### C31H18BF23O3SSi2
Space group P-1 (No. 2), 158 atoms in the conventional cell
Cell: a = 10.147 Å, b = 13.131 Å, c = 14.936 Å, α = 68.53 °, β = 82.12 °, γ = 76.62 °
Si: neighbours 1 O at 1.82 Å, 3 C at 1.83 Å
B: neighbours 4 C at 1.64 Å
H: neighbours 1 C at 1.09 Å
C: neighbours 0 to 2 C at 1.38–1.39 Å, 0 to 1 B at 1.64 Å, 0 to 3 F at 1.31–1.35 Å, 0 to 1 S at 1.84 Å, 0 to 3 H at 1.09 Å, 0 to 1 Si at 1.83 Å
S: neighbours 3 O at 1.41–1.48 Å, 1 C at 1.84 Å
O: neighbours 1 S at 1.41–1.48 Å, 0 to 1 Si at 1.82 Å
F: neighbours 1 C at 1.31–1.35 Å
Volume 899.4 Å³ per formula unit, formation energy -1257 kcal/mol

---

### RhH36BC36P4F20
Space group P-1 (No. 2), 196 atoms in the conventional cell
Cell: a = 11.862 Å, b = 12.570 Å, c = 15.633 Å, α = 105.00 °, β = 109.27 °, γ = 98.65 °
B: neighbours 4 C at 1.65 Å
P: neighbours 3 C at 1.82 Å, 1 Rh at 2.26–2.29 Å
H: neighbours 1 C at 1.09 Å
Rh: neighbours 4 P at 2.26–2.29 Å
C: neighbours 0 to 1 F at 1.33–1.35 Å, 0 to 2 C at 1.38 Å, 0 to 1 B at 1.65 Å, 0 to 3 H at 1.09 Å, 0 to 1 P at 1.82 Å
F: neighbours 1 C at 1.33–1.35 Å
Volume 1026.5 Å³ per formula unit, formation energy -1082 kcal/mol

---

### C4H10B11F11Si
Space group P2_1/c (No. 14), 148 atoms in the conventional cell
Cell: a = 11.824 Å, b = 7.431 Å, c = 17.960 Å, β = 103.19 °
Si ×4 at 0.2224 0.1972 0.9335
B ×4 at 0.2332 0.6897 0.6292
B ×4 at 0.7237 0.0195 0.2601
B ×4 at 0.8315 0.3272 0.8078
B ×4 at 0.6848 0.2453 0.2790
B ×4 at 0.6182 0.0105 0.3914
B ×4 at 0.3798 0.7609 0.6402
B ×4 at 0.2747 0.8366 0.5591
B ×4 at 0.8310 0.9397 0.3391
B ×4 at 0.6824 0.8729 0.3286
B ×4 at 0.2353 0.4380 0.0802
B ×4 at 0.1435 0.8782 0.5920
H ×4 at 0.3735 0.4203 0.5384
H ×4 at 0.1782 0.3466 0.8101
H ×4 at 0.7199 0.5247 0.1230
H ×4 at 0.6065 0.9922 0.0513
H ×4 at 0.4792 0.9550 0.7406
H ×4 at 0.8693 0.9761 0.6211
H ×4 at 0.9142 0.0121 0.0290
H ×4 at 0.8640 0.0918 0.1080
H ×4 at 0.5665 0.7288 0.5193
H ×4 at 0.0285 0.0776 0.8784
C ×4 at 0.6302 0.6224 0.5203
C ×4 at 0.2022 0.1072 0.3694
C ×4 at 0.6058 0.4368 0.7971
C ×4 at 0.8934 0.9722 0.0828
F ×4 at 0.3654 0.2112 0.1937
F ×4 at 0.0838 0.3238 0.1676
F ×4 at 0.8078 0.6892 0.9791
F ×4 at 0.4721 0.8462 0.1407
F ×4 at 0.1973 0.9813 0.1101
F ×4 at 0.7090 0.9649 0.1866
F ×4 at 0.9625 0.1475 0.4552
F ×4 at 0.5260 0.5488 0.9163
F ×4 at 0.9171 0.2647 0.7757
F ×4 at 0.2730 0.7818 0.4868
F ×4 at 0.6377 0.3546 0.2202
Volume 384.1 Å³ per formula unit, formation energy -1020 kcal/mol

---

### KBCF6
Space group P2_1/c (No. 14), 36 atoms in the conventional cell
Cell: a = 4.743 Å, b = 16.131 Å, c = 6.247 Å, β = 102.58 °
K ×4 at 0.6866 0.6549 0.7211
B ×4 at 0.7795 0.3389 0.8468
C ×4 at 0.1136 0.5805 0.2728
F ×4 at 0.9122 0.4029 0.5179
F ×4 at 0.0014 0.2799 0.8882
F ×4 at 0.6999 0.4842 0.7069
F ×4 at 0.8557 0.5510 0.1671
F ×4 at 0.5336 0.1948 0.2097
F ×4 at 0.7211 0.3634 0.0471
Volume 116.6 Å³ per formula unit, formation energy -522 kcal/mol

---

### KBC4NF9
Space group Pnma (No. 62), 64 atoms in the conventional cell
Cell: a = 9.710 Å, b = 10.408 Å, c = 9.179 Å
K ×4 at 0.2157 0.2500 0.5102
B ×4 at 0.2881 0.2500 0.9801
C ×4 at 0.6537 0.7500 0.8532
C ×8 at 0.6607 0.8782 0.1063
C ×4 at 0.5132 0.2500 0.5129
N ×4 at 0.3667 0.7500 0.4843
F ×8 at 0.6948 0.8529 0.7754
F ×8 at 0.0223 0.8872 0.3803
F ×4 at 0.4862 0.2500 0.1543
F ×8 at 0.7012 0.5119 0.0406
F ×8 at 0.7890 0.3852 0.7434
Volume 231.9 Å³ per formula unit, formation energy -557 kcal/mol

---

### KBC3N3F
Space group P-1 (No. 2), 18 atoms in the conventional cell
Cell: a = 6.478 Å, b = 7.299 Å, c = 7.432 Å, α = 67.99 °, β = 74.16 °, γ = 88.44 °
K ×2 at 0.6678 0.9178 0.2386
B ×2 at 0.8642 0.6256 0.6982
C ×2 at 0.7062 0.7136 0.8475
C ×2 at 0.9066 0.4048 0.8290
C ×2 at 0.0916 0.7569 0.6031
N ×2 at 0.5938 0.7798 0.9536
N ×2 at 0.9397 0.2460 0.9232
N ×2 at 0.2562 0.8497 0.5369
F ×2 at 0.7751 0.6284 0.5461
Volume 156.2 Å³ per formula unit, formation energy -114 kcal/mol

---

### KBCNF3
Space group Pbcn (No. 60), 56 atoms in the conventional cell
Cell: a = 12.932 Å, b = 6.462 Å, c = 9.936 Å
K ×8 at 0.6238 0.5095 0.1182
B ×8 at 0.6515 0.1413 0.8708
C ×8 at 0.5913 0.0780 0.3844
N ×8 at 0.5490 0.2349 0.3949
F ×8 at 0.7861 0.3610 0.2565
F ×8 at 0.7108 0.1738 0.9860
F ×8 at 0.5801 0.3027 0.8582
Volume 103.8 Å³ per formula unit, formation energy -338 kcal/mol

---

### B4COF6
Space group P2_1/c (No. 14), 96 atoms in the conventional cell
Cell: a = 10.691 Å, b = 11.078 Å, c = 15.133 Å, β = 134.69 °
B ×4 at 0.4947 0.1086 0.7433
B ×4 at 0.5162 0.7135 0.6808
B ×4 at 0.0481 0.2591 0.8492
B ×4 at 0.1932 0.5796 0.3398
B ×4 at 0.9998 0.6512 0.2619
B ×4 at 0.4655 0.8223 0.3345
B ×4 at 0.6631 0.4854 0.3521
B ×4 at 0.8427 0.9564 0.6929
C ×4 at 0.9927 0.2739 0.6504
C ×4 at 0.6764 0.5382 0.8457
O ×4 at 0.0111 0.7178 0.9132
O ×4 at 0.1969 0.5139 0.0888
F ×4 at 0.4276 0.1749 0.5431
F ×4 at 0.8254 0.0554 0.9405
F ×4 at 0.0702 0.1402 0.8545
F ×4 at 0.3562 0.1031 0.1429
F ×4 at 0.0668 0.1957 0.4385
F ×4 at 0.8094 0.0309 0.6102
F ×4 at 0.3322 0.9144 0.9619
F ×4 at 0.7861 0.0104 0.2200
F ×4 at 0.3515 0.2759 0.3096
F ×4 at 0.6798 0.2421 0.7256
F ×4 at 0.7456 0.5252 0.2165
F ×4 at 0.3870 0.7920 0.6054
Volume 159.3 Å³ per formula unit, formation energy -571 kcal/mol

---

# Crystal structures (±0.05 eV/atom)

Fe46B3C9
Space group P1 (No. 1), 58 atoms in the conventional cell
Cell: a = 7.414 Å, b = 7.423 Å, c = 12.839 Å, α = 73.51 °, β = 73.40 °, γ = 60.16 °
Fe ×1; neighbours 2 C at 2.12 Å, 12 Fe at 2.37–2.89 Å
Fe ×1; neighbours 1 C at 2.10 Å, 1 B at 2.12 Å, 12 Fe at 2.36–2.88 Å
Fe ×1; neighbours 1 C at 2.10 Å, 1 B at 2.11 Å, 13 Fe at 2.36–3.54 Å
Fe ×1; neighbours 1 C at 2.10 Å, 1 B at 2.12 Å, 12 Fe at 2.36–2.86 Å
Fe ×1; neighbours 1 C at 2.09 Å, 1 B at 2.11 Å, 13 Fe at 2.36–3.54 Å
Fe ×1; neighbours 2 B at 2.10 Å, 12 Fe at 2.35–2.86 Å
Fe ×1; neighbours 2 C at 2.11 Å, 12 Fe at 2.35–2.89 Å
Fe ×1; neighbours 2 C at 2.11 Å, 12 Fe at 2.37–2.89 Å
Fe ×1; neighbours 2 C at 2.09 Å, 13 Fe at 2.36–3.54 Å
Fe ×1; neighbours 2 C at 2.10–2.12 Å, 12 Fe at 2.36–2.90 Å
Fe ×1; neighbours 2 C at 2.09 Å, 13 Fe at 2.36–3.54 Å
Fe ×1; neighbours 2 C at 2.09 Å, 14 Fe at 2.35–3.52 Å
Fe ×1; neighbours 1 C at 2.10 Å, 1 B at 2.12 Å, 12 Fe at 2.35–2.88 Å
Fe ×1; neighbours 2 C at 2.12 Å, 12 Fe at 2.37–2.88 Å
Fe ×1; neighbours 2 C at 2.10 Å, 12 Fe at 2.36–2.91 Å
Fe ×1; neighbours 2 C at 2.09 Å, 13 Fe at 2.36–3.54 Å
Fe ×1; neighbours 1 C at 2.09 Å, 1 B at 2.10 Å, 13 Fe at 2.34–3.52 Å
Fe ×1; neighbours 2 C at 2.09 Å, 13 Fe at 2.37–3.54 Å
Fe ×1; neighbours 2 C at 2.11 Å, 12 Fe at 2.37–2.88 Å
Fe ×1; neighbours 2 C at 2.11 Å, 12 Fe at 2.36–2.90 Å
Fe ×1; neighbours 1 C at 2.11 Å, 1 B at 2.12 Å, 12 Fe at 2.36–2.87 Å
Fe ×1; neighbours 1 C at 2.09 Å, 1 B at 2.11 Å, 13 Fe at 2.36–3.54 Å
Fe ×1; neighbours 1 C at 2.09 Å, 1 B at 2.11 Å, 13 Fe at 2.34–3.54 Å
Fe ×1; neighbours 1 C at 2.09 Å, 1 B at 2.11 Å, 13 Fe at 2.37–3.52 Å
Fe ×1; neighbours 1 C at 2.04 Å, 2 B at 2.10 Å, 13 Fe at 2.42–3.50 Å
Fe ×1; neighbours 2 C at 2.04 Å, 1 B at 2.10 Å, 13 Fe at 2.42–3.50 Å
Fe ×1; neighbours 3 C at 2.06 Å, 13 Fe at 2.42–3.45 Å
Fe ×1; neighbours 3 C at 2.05–2.07 Å, 13 Fe at 2.43–3.45 Å
Fe ×1; neighbours 2 C at 2.04 Å, 1 B at 2.11 Å, 13 Fe at 2.42–3.50 Å
Fe ×1; neighbours 3 C at 2.06 Å, 13 Fe at 2.43–3.45 Å
Fe ×1; neighbours 2 C at 2.05 Å, 1 B at 2.11 Å, 13 Fe at 2.42–3.49 Å
Fe ×1; neighbours 2 C at 2.04 Å, 1 B at 2.12 Å, 13 Fe at 2.42–3.50 Å
Fe ×1; neighbours 3 C at 2.06 Å, 13 Fe at 2.42–3.45 Å
Fe ×1; neighbours 3 C at 2.06 Å, 13 Fe at 2.42–3.45 Å
Fe ×1; neighbours 1 C at 2.04 Å, 2 B at 2.10 Å, 13 Fe at 2.42–3.51 Å
Fe ×1; neighbours 2 C at 2.05 Å, 1 B at 2.10 Å, 13 Fe at 2.43–3.49 Å
Fe ×1; neighbours 2 C at 2.05 Å, 1 B at 2.11 Å, 13 Fe at 2.42–3.51 Å
Fe ×1; neighbours 2 C at 2.04 Å, 1 B at 2.11 Å, 13 Fe at 2.43–3.49 Å
Fe ×1; neighbours 2 C at 2.04–2.06 Å, 1 B at 2.11 Å, 13 Fe at 2.42–3.50 Å
Fe ×1; neighbours 3 C at 2.05 Å, 13 Fe at 2.43–3.45 Å
Fe ×1; neighbours 12 Fe at 2.50–2.56 Å, 1 B at 2.75 Å
Fe ×1; neighbours 12 Fe at 2.48–2.59 Å, 2 B at 2.76–2.78 Å
Fe ×1; neighbours 16 Fe at 2.42–2.90 Å
Fe ×1; neighbours 16 Fe at 2.42–2.91 Å
Fe ×1; neighbours 16 Fe at 2.42–2.92 Å
Fe ×1; neighbours 16 Fe at 2.42–2.90 Å
B ×1; neighbours 9 Fe at 2.11–2.75 Å
B ×1; neighbours 9 Fe at 2.10–2.76 Å
B ×1; neighbours 9 Fe at 2.10–2.78 Å
C ×1; neighbours 8 Fe at 2.05–2.12 Å
C ×1; neighbours 8 Fe at 2.04–2.12 Å
C ×1; neighbours 8 Fe at 2.04–2.11 Å
C ×1; neighbours 8 Fe at 2.04–2.12 Å
C ×1; neighbours 8 Fe at 2.05–2.10 Å
C ×1; neighbours 8 Fe at 2.05–2.12 Å
C ×1; neighbours 8 Fe at 2.04–2.12 Å
C ×1; neighbours 8 Fe at 2.04–2.11 Å
C ×1; neighbours 8 Fe at 2.04–2.12 Å
Volume 578.8 Å³ per formula unit, formation energy 0.025 eV/atom

---

Fe6BC
Space group Pmc2_1 (No. 26), 16 atoms in the conventional cell
Cell: a = 6.576 Å, b = 4.439 Å, c = 5.279 Å
Fe ×2; neighbours 3 B at 2.09–2.56 Å, 14 Fe at 2.50–3.52 Å
Fe ×2; neighbours 2 C at 2.01–2.05 Å, 14 Fe at 2.45–3.52 Å
Fe ×4; neighbours 2 B at 2.06–2.09 Å, 1 C at 2.23 Å, 11 Fe at 2.44–2.80 Å
Fe ×4; neighbours 2 C at 2.04 Å, 1 B at 2.31 Å, 11 Fe at 2.44–2.76 Å
B ×2; neighbours 9 Fe at 2.06–2.56 Å
C ×2; neighbours 8 Fe at 2.01–2.23 Å
Volume 77.1 Å³ per formula unit, formation energy -0.015 eV/atom

---

FeH42B18C8N2S2
Space group C2/c (No. 15), 292 atoms in the conventional cell
Cell: a = 18.872 Å, b = 14.800 Å, c = 12.268 Å, β = 129.99 °
Fe ×4; neighbours 4 B at 2.22–2.25 Å, 2 S at 2.26 Å
B ×8; neighbours 1 H at 1.19 Å, 5 B at 1.75–1.81 Å
B ×8; neighbours 1 H at 1.19 Å, 5 B at 1.73–1.81 Å
B ×8; neighbours 1 H at 1.19 Å, 5 B at 1.75–1.79 Å
B ×8; neighbours 1 H at 1.19 Å, 3 B at 1.73–1.85 Å, 1 S at 1.98 Å
B ×8; neighbours 1 H at 1.19 Å, 3 B at 1.68–1.76 Å, 1 Fe at 2.25 Å
B ×8; neighbours 1 H at 1.19 Å, 4 B at 1.75–1.88 Å, 1 S at 1.96 Å
B ×8; neighbours 1 H at 1.20 Å, 4 B at 1.68–1.77 Å
B ×8; neighbours 1 H at 1.20 Å, 4 B at 1.76–1.80 Å, 1 Fe at 2.22 Å
B ×8; neighbours 1 H at 1.19 Å, 3 B at 1.77–1.88 Å, 1 S at 1.92 Å
H ×8; neighbours 1 B at 1.19 Å
H ×8; neighbours 1 B at 1.19 Å
H ×8; neighbours 1 C at 1.09 Å
H ×8; neighbours 1 C at 1.09 Å
H ×8; neighbours 1 B at 1.19 Å
H ×8; neighbours 1 C at 1.09 Å
H ×8; neighbours 1 C at 1.09 Å
H ×8; neighbours 1 B at 1.19 Å
H ×8; neighbours 1 B at 1.20 Å
H ×8; neighbours 1 B at 1.19 Å
H ×8; neighbours 1 C at 1.09 Å
H ×8; neighbours 1 C at 1.09 Å
H ×8; neighbours 1 B at 1.19 Å
H ×8; neighbours 1 B at 1.19 Å
H ×8; neighbours 1 C at 1.09 Å
H ×8; neighbours 1 C at 1.09 Å
H ×8; neighbours 1 C at 1.09 Å
H ×8; neighbours 1 C at 1.09 Å
H ×8; neighbours 1 C at 1.09 Å
H ×8; neighbours 1 C at 1.09 Å
H ×8; neighbours 1 B at 1.20 Å
C ×8; neighbours 3 H at 1.09 Å, 1 N at 1.49 Å
C ×8; neighbours 3 H at 1.09 Å, 1 N at 1.49 Å
C ×8; neighbours 3 H at 1.09 Å, 1 N at 1.49 Å
C ×8; neighbours 3 H at 1.09 Å, 1 N at 1.49 Å
S ×8; neighbours 3 B at 1.92–1.98 Å, 1 Fe at 2.26 Å
N ×4; neighbours 4 C at 1.49 Å
N ×4; neighbours 4 C at 1.49 Å
Volume 656.4 Å³ per formula unit, formation energy -0.106 eV/atom

---

Mn5Fe2BC2
Space group Pnma (No. 62), 40 atoms in the conventional cell
Cell: a = 4.450 Å, b = 6.841 Å, c = 12.169 Å
Mn ×4; neighbours 2 C at 1.97 Å, 1 B at 2.04 Å, 4 Fe at 2.51–2.83 Å, 10 Mn at 2.56–3.66 Å
Mn ×8; neighbours 3 C at 2.00–2.72 Å, 1 B at 2.11 Å, 5 Fe at 2.56–2.73 Å, 10 Mn at 2.58–3.69 Å
Mn ×8; neighbours 2 C at 2.01–2.43 Å, 2 B at 2.11–2.35 Å, 9 Mn at 2.44–3.66 Å, 3 Fe at 2.52–2.62 Å
Fe ×4; neighbours 2 C at 1.95 Å, 2 B at 2.01–2.74 Å, 11 Mn at 2.56–2.83 Å
Fe ×4; neighbours 4 C at 1.99–2.58 Å, 9 Mn at 2.51–2.66 Å, 2 Fe at 2.52 Å
B ×4; neighbours 2 Fe at 2.01–2.74 Å, 7 Mn at 2.04–2.35 Å
C ×8; neighbours 3 Fe at 1.95–2.58 Å, 6 Mn at 1.97–2.72 Å
Volume 92.6 Å³ per formula unit, formation energy -0.055 eV/atom

---

Mo6Fe6BC
Space group Imma (No. 74), 56 atoms in the conventional cell
Cell: a = 7.886 Å, b = 7.910 Å, c = 11.173 Å
Fe ×4; neighbours 6 Fe at 2.41 Å, 6 Mo at 2.78–2.82 Å
Fe ×4; neighbours 6 Fe at 2.41 Å, 6 Mo at 2.79–2.83 Å
Fe ×8; neighbours 6 Fe at 2.41–2.59 Å, 6 Mo at 2.66–2.82 Å
Fe ×8; neighbours 6 Fe at 2.41–2.59 Å, 6 Mo at 2.68–2.78 Å
B ×4; neighbours 6 Mo at 2.14 Å
Mo ×16; neighbours 1 C at 2.11 Å, 1 B at 2.15 Å, 6 Fe at 2.66–2.82 Å, 8 Mo at 2.89–3.14 Å
Mo ×4; neighbours 2 C at 2.12 Å, 6 Fe at 2.68–2.83 Å, 8 Mo at 2.89–3.08 Å
Mo ×4; neighbours 2 B at 2.14 Å, 6 Fe at 2.67–2.78 Å, 8 Mo at 2.94–3.14 Å
C ×4; neighbours 6 Mo at 2.11 Å
Volume 174.2 Å³ per formula unit, formation energy -0.016 eV/atom

---

Y4Fe28BC
Space group Cmmm (No. 65), 136 atoms in the conventional cell
Cell: a = 12.288 Å, b = 12.344 Å, c = 11.863 Å
Y ×4; neighbours 16 Fe at 2.99–3.20 Å, 2 B at 3.25 Å, 2 Y at 3.74 Å
Y ×4; neighbours 16 Fe at 2.97–3.23 Å, 2 Y at 3.67 Å
Y ×4; neighbours 1 B at 2.84 Å, 16 Fe at 3.03–3.34 Å, 3 Y at 3.56–3.74 Å
Y ×4; neighbours 1 C at 2.76 Å, 16 Fe at 3.00–3.35 Å, 3 Y at 3.56–3.67 Å
Fe ×4; neighbours 2 C at 2.04 Å, 9 Fe at 2.45–2.77 Å, 2 Y at 3.23 Å
Fe ×4; neighbours 2 B at 2.07 Å, 9 Fe at 2.47–2.75 Å, 2 Y at 3.17 Å
Fe ×8; neighbours 9 Fe at 2.36–2.74 Å, 3 Y at 3.20–3.23 Å
Fe ×8; neighbours 9 Fe at 2.36–2.77 Å, 3 Y at 3.10–3.19 Å
Fe ×8; neighbours 12 Fe at 2.61–2.74 Å, 2 Y at 2.99–3.04 Å
Fe ×8; neighbours 12 Fe at 2.62–2.77 Å, 2 Y at 2.98–3.08 Å
Fe ×4; neighbours 8 Fe at 2.45–2.54 Å, 4 Y at 3.09–3.34 Å
Fe ×4; neighbours 8 Fe at 2.42–2.51 Å, 4 Y at 3.07–3.35 Å
Fe ×16; neighbours 1 B at 2.07 Å, 10 Fe at 2.44–3.04 Å, 2 Y at 3.03 Å
Fe ×16; neighbours 1 C at 2.00 Å, 10 Fe at 2.45–2.89 Å, 2 Y at 3.00–3.03 Å
Fe ×16; neighbours 10 Fe at 2.36–2.62 Å, 2 Y at 3.01–3.20 Å
Fe ×16; neighbours 10 Fe at 2.36–2.62 Å, 2 Y at 2.97–3.20 Å
B ×4; neighbours 6 Fe at 2.07 Å, 3 Y at 2.84–3.25 Å
C ×4; neighbours 6 Fe at 2.00–2.04 Å, 1 Y at 2.76 Å
Volume 449.9 Å³ per formula unit, formation energy -0.062 eV/atom